Crystal structure (computed, machine-learned potential, ±0.03 eV per atom)

### Ca2MnTaO6
Space group P2_1/m (No. 11), 20 atoms in the conventional cell
Cell: a = 5.439 Å, b = 7.597 Å, c = 5.651 Å, β = 93.84 °
Ca ×2; neighbours 8 O at 2.33–2.74 Å
Ca ×2; neighbours 8 O at 2.33–2.63 Å
Ta ×2; neighbours 6 O at 1.95–1.98 Å
Mn ×2; neighbours 6 O at 1.94–2.22 Å
O ×2; neighbours 2 Ta at 1.98 Å, 2 Ca at 2.33–2.52 Å
O ×2; neighbours 2 Mn at 1.97 Å, 2 Ca at 2.33–2.35 Å
O ×4; neighbours 1 Mn at 1.94 Å, 1 Ta at 1.98 Å, 3 Ca at 2.36–2.74 Å
O ×4; neighbours 1 Ta at 1.95 Å, 1 Mn at 2.22 Å, 3 Ca at 2.36–2.63 Å
Volume 116.5 Å³ per formula unit, formation energy -30.49 eV per formula unit